Relaxed crystal structures (calculated, machine-learned potential, ±1.2 kcal/mol per atom)

### Lu12Co31Sn16
Space group Pm (No. 6), 59 atoms in the conventional cell
Cell: a = 7.393 Å, b = 8.715 Å, c = 15.092 Å, β = 90.01 °
Lu ×2 at 0.4975 0.7852 0.2384
Lu ×2 at 0.5102 0.2846 0.7383
Lu ×1 at 0.4990 0.0000 0.0232
Lu ×1 at 0.5090 0.5000 0.5234
Lu ×2 at 0.9979 0.7125 0.2622
Lu ×2 at 0.9972 0.2063 0.7648
Lu ×1 at 0.9954 0.5000 0.4722
Lu ×1 at 0.9990 0.0000 0.9736
Co ×2 at 0.0334 0.1508 0.4516
Co ×2 at 0.0335 0.6479 0.9488
Co ×1 at 0.0323 0.5000 0.0997
Co ×1 at 0.0344 0.0000 0.5995
Co ×2 at 0.5300 0.3486 0.0502
Co ×2 at 0.5276 0.8470 0.5511
Co ×1 at 0.5287 0.0000 0.4001
Co ×1 at 0.5289 0.5000 0.8971
Co ×2 at 0.3355 0.2452 0.4208
Co ×2 at 0.3363 0.7414 0.9171
Co ×1 at 0.3377 0.5000 0.1623
Co ×1 at 0.3350 0.0000 0.6621
Co ×2 at 0.8435 0.2550 0.0816
Co ×2 at 0.8462 0.7553 0.5816
Co ×1 at 0.8438 0.0000 0.3370
Co ×1 at 0.8462 0.5000 0.8367
Co ×1 at 0.7831 0.5000 0.9996
Co ×1 at 0.7825 0.0000 0.5004
Co ×1 at 0.2851 0.5000 0.9977
Co ×1 at 0.2840 0.0000 0.5022
Co ×1 at 0.6581 0.5000 0.3340
Co ×1 at 0.6804 0.0000 0.8327
Co ×1 at 0.1358 0.0000 0.1669
Sn ×2 at 0.7128 0.2561 0.4139
Sn ×2 at 0.7129 0.7570 0.9150
Sn ×1 at 0.7129 0.5000 0.1718
Sn ×1 at 0.7131 0.0000 0.6702
Sn ×2 at 0.2137 0.2399 0.0861
Sn ×2 at 0.2103 0.7257 0.5921
Sn ×1 at 0.2133 0.0000 0.3274
Sn ×1 at 0.2107 0.5000 0.8161
Sn ×1 at 0.3017 0.5000 0.3331
Sn ×1 at 0.3132 0.0000 0.8335
Sn ×1 at 0.7901 0.0000 0.1667
Sn ×1 at 0.8104 0.5000 0.6667
Volume 972.4 Å³ per formula unit, formation energy -487 kcal/mol

### Lu6Co2Sn
Space group Immm (No. 71), 36 atoms in the conventional cell
Cell: a = 9.174 Å, b = 9.298 Å, c = 9.777 Å
Lu ×8 at 0.5000 0.7075 0.7388
Lu ×8 at 0.7827 0.6853 0.5000
Lu ×8 at 0.3099 0.0000 0.3241
Co ×4 at 0.5000 0.8438 0.5000
Co ×4 at 0.0000 0.5000 0.6149
Sn ×2 at 0.0000 0.0000 0.5000
Sn ×2 at 0.5000 0.5000 0.5000
Volume 208.5 Å³ per formula unit, formation energy -79 kcal/mol

### Mg3Co
Space group Pmm2 (No. 25), 4 atoms in the conventional cell
Cell: a = 2.930 Å, b = 4.707 Å, c = 5.218 Å
Mg ×1 at 0.5000 0.0000 0.6591
Mg ×1 at 0.5000 0.5000 0.3271
Mg ×1 at 0.0000 0.5000 0.8596
Co ×1 at 0.0000 0.0000 0.1543
Volume 72.0 Å³ per formula unit, formation energy 19 kcal/mol

### MgCo2
Space group P6_3/mmc (No. 194), 12 atoms in the conventional cell
Cell: a = 4.834 Å, c = 7.863 Å
Mg ×4 at 0.3333 0.6667 0.0629
Co ×2 at 0.0000 0.0000 0.0000
Co ×6 at 0.3405 0.1703 0.2500
Volume 39.8 Å³ per formula unit, formation energy 0 kcal/mol
Same arrangement of atoms: LuRu2, PrMn2, TaCo2, DyOs2

### MgCo
Space group Fd-3m (No. 227), 96 atoms in the conventional cell, origin choice 2
Cell: a = 11.356 Å
Mg ×48 at 0.6250 0.1250 0.9239
Co ×16 at 0.2500 0.5000 0.7500
Co ×32 at 0.7973 0.2973 0.2973
Volume 30.5 Å³ per formula unit, formation energy 0 kcal/mol
Same arrangement of atoms: NaBa, HfMn

### MgCo3MnO8
Space group P1 (No. 1), 13 atoms in the conventional cell
Cell: a = 2.815 Å, b = 2.880 Å, c = 17.952 Å, α = 88.85 °, β = 85.64 °, γ = 60.75 °
Mg ×1 at 0.1546 0.8502 0.8682
Mn ×1 at 0.9723 0.0705 0.0170
Co ×1 at 0.4766 0.7988 0.2593
Co ×1 at 0.0190 0.4724 0.4960
Co ×1 at 0.5652 0.1599 0.7333
O ×1 at 0.1725 0.4565 0.2083
O ×1 at 0.5939 0.7780 0.0676
O ×1 at 0.2609 0.8164 0.6838
O ×1 at 0.3795 0.8005 0.4453
O ×1 at 0.7810 0.1410 0.3099
O ×1 at 0.6584 0.1443 0.5468
O ×1 at 0.4403 0.2125 0.9364
O ×1 at 0.8593 0.5056 0.8014
Volume 126.6 Å³ per formula unit, formation energy -419 kcal/mol

### MgCo3MnO8
Space group Cm (No. 8), 26 atoms in the conventional cell
Cell: a = 9.624 Å, b = 5.590 Å, c = 6.823 Å, β = 134.17 °
Mg ×2 at 0.2440 0.0000 0.5002
Mn ×2 at 0.4745 0.5000 0.9619
Co ×2 at 0.0064 0.5000 0.0240
Co ×4 at 0.7440 0.2470 0.9978
O ×4 at 0.4711 0.2366 0.7885
O ×2 at 0.7200 0.0000 0.7894
O ×2 at 0.2362 0.0000 0.8029
O ×2 at 0.2573 0.5000 0.1875
O ×2 at 0.7492 0.5000 0.1925
O ×4 at 0.0141 0.7652 0.2033
Volume 131.6 Å³ per formula unit, formation energy -478 kcal/mol

### MgCoMn2O7
Space group P2_1/c (No. 14), 88 atoms in the conventional cell
Cell: a = 6.788 Å, b = 13.808 Å, c = 10.443 Å, β = 107.34 °
Mg ×4 at 0.5386 0.4915 0.2163
Mg ×4 at 0.8293 0.8765 0.4614
Mn ×4 at 0.3361 0.8764 0.4891
Mn ×4 at 0.9264 0.0313 0.2104
Mn ×4 at 0.9734 0.7302 0.2720
Mn ×4 at 0.3794 0.1268 0.9549
Co ×4 at 0.1230 0.6452 0.5866
Co ×4 at 0.4847 0.7504 0.7690
O ×4 at 0.3039 0.9934 0.4641
O ×4 at 0.5015 0.8549 0.3899
O ×4 at 0.4836 0.8587 0.6520
O ×4 at 0.1531 0.3060 0.3941
O ×4 at 0.5144 0.3493 0.6126
O ×4 at 0.5423 0.3564 0.3553
O ×4 at 0.8525 0.4698 0.3144
O ×4 at 0.2077 0.4780 0.1884
O ×4 at 0.2790 0.4849 0.4480
O ×4 at 0.9216 0.8777 0.6665
O ×4 at 0.2014 0.7447 0.7101
O ×4 at 0.1037 0.6769 0.9317
O ×4 at 0.7631 0.7418 0.8329
O ×4 at 0.0751 0.8623 0.9062
Volume 116.8 Å³ per formula unit, formation energy -414 kcal/mol